Relaxed crystal structures (computed, machine-learned potential, ±0.05 eV per atom)

### Co3Cr3Te2O16
Space group P1 (No. 1), 24 atoms in the conventional cell
Cell: a = 5.679 Å, b = 5.701 Å, c = 8.978 Å, α = 88.51 °, β = 88.35 °, γ = 60.24 °
Cr ×1 at 0.3378 0.8222 0.2235; neighbours 6 O at 1.80–2.03 Å
Cr ×1 at 0.8259 0.3430 0.2111; neighbours 6 O at 1.92–1.98 Å
Cr ×1 at 0.1699 0.1663 0.7226; neighbours 6 O at 1.80–2.01 Å
Co ×1 at 0.8234 0.8320 0.2096; neighbours 6 O at 1.87–1.97 Å
Co ×1 at 0.1698 0.6542 0.7109; neighbours 6 O at 1.87–1.95 Å
Co ×1 at 0.6567 0.1676 0.7100; neighbours 6 O at 1.87–1.96 Å
Te ×1 at 0.6742 0.6687 0.4937; neighbours 6 O at 1.89–2.01 Å
Te ×1 at 0.3377 0.3356 0.9895; neighbours 6 O at 1.88–1.99 Å
O ×1 at 0.3387 0.8324 0.5992; neighbours 1 Te at 1.89 Å, 1 Co at 1.95 Å, 1 Cr at 2.00 Å
O ×1 at 0.5140 0.5222 0.3514; neighbours 2 Cr at 1.87–1.98 Å, 1 Te at 2.01 Å
O ×1 at 0.6506 0.6826 0.1049; neighbours 2 Cr at 1.86–1.92 Å, 1 Co at 1.87 Å
O ×1 at 0.0007 0.9899 0.3027; neighbours 2 Cr at 1.80–1.92 Å, 1 Co at 1.87 Å
O ×1 at 0.9985 0.9967 0.8000; neighbours 1 Cr at 1.80 Å, 2 Co at 1.88 Å
O ×1 at 0.8373 0.3334 0.5967; neighbours 1 Te at 1.89 Å, 1 Co at 1.96 Å, 1 Cr at 2.01 Å
O ×1 at 0.5198 0.9646 0.3423; neighbours 1 Co at 1.90 Å, 1 Cr at 1.95 Å, 1 Te at 1.99 Å
O ×1 at 0.9607 0.5272 0.3384; neighbours 1 Co at 1.89 Å, 1 Te at 1.97 Å, 1 Cr at 1.98 Å
O ×1 at 0.1729 0.1676 0.0981; neighbours 1 Te at 1.88 Å, 2 Cr at 1.97–2.03 Å
O ×1 at 0.8392 0.8354 0.5957; neighbours 1 Te at 1.90 Å, 2 Co at 1.95 Å
O ×1 at 0.0362 0.4821 0.8450; neighbours 1 Co at 1.90 Å, 1 Cr at 1.93 Å, 1 Te at 1.99 Å
O ×1 at 0.4846 0.0354 0.8439; neighbours 1 Co at 1.89 Å, 1 Cr at 1.92 Å, 1 Te at 1.99 Å
O ×1 at 0.3315 0.3299 0.6066; neighbours 2 Co at 1.87 Å, 1 Cr at 1.88 Å
O ×1 at 0.1698 0.6635 0.0961; neighbours 1 Te at 1.89 Å, 1 Co at 1.97 Å, 1 Cr at 2.00 Å
O ×1 at 0.4820 0.4790 0.8308; neighbours 2 Co at 1.90 Å, 1 Te at 1.98 Å
O ×1 at 0.6678 0.1687 0.0929; neighbours 1 Te at 1.89 Å, 1 Co at 1.96 Å, 1 Cr at 1.98 Å
Volume 252.2 Å³ per formula unit, formation energy -34.77 eV per formula unit

---

### MnPdCuAl
Space group P4mm (No. 99), 4 atoms in the conventional cell
Cell: a = 2.988 Å, c = 6.240 Å
Mn ×1 at 0.0000 0.0000 0.4904; neighbours 4 Cu at 2.64 Å, 4 Pd at 2.73 Å, 4 Mn at 2.99 Å, 2 Al at 3.03–3.21 Å
Al ×1 at 0.0000 0.0000 0.0045; neighbours 4 Cu at 2.56 Å, 4 Pd at 2.58 Å, 4 Al at 2.99 Å, 2 Mn at 3.03–3.21 Å
Cu ×1 at 0.5000 0.5000 0.2367; neighbours 4 Al at 2.56 Å, 4 Mn at 2.64 Å, 2 Pd at 2.92–3.32 Å, 4 Cu at 2.99 Å
Pd ×1 at 0.5000 0.5000 0.7684; neighbours 4 Al at 2.58 Å, 4 Mn at 2.73 Å, 2 Cu at 2.92–3.32 Å, 4 Pd at 2.99 Å
Volume 55.7 Å³ per formula unit, formation energy -1.68 eV per formula unit


Relaxed crystal structures (±5 kJ/mol per atom)

SnCCl3
Space group Pm-3m (No. 221), 5 atoms in the conventional cell
Cell: a = 5.105 Å
Sn ×1 at 0.5000 0.5000 0.5000
C ×1 at 0.0000 0.0000 0.0000
Cl ×3 at 0.5000 0.5000 0.0000
Volume 133.0 Å³ per formula unit, formation energy 348 kJ/mol

Fe3Ga
Space group Pm-3m (No. 221), 4 atoms in the conventional cell
Cell: a = 3.648 Å
Ga ×1 at 0.5000 0.5000 0.5000
Fe ×3 at 0.5000 0.0000 0.0000
Volume 48.5 Å³ per formula unit, formation energy -49 kJ/mol

AgCrTiS4
Space group Ima2 (No. 46), 28 atoms in the conventional cell
Cell: a = 7.289 Å, b = 10.128 Å, c = 7.181 Å
Ti ×4 at 0.2500 0.7534 0.0162
Cr ×4 at 0.0000 0.0000 0.2464
Ag ×4 at 0.7500 0.8777 0.7413
S ×4 at 0.2500 0.9895 0.0251
S ×8 at 0.0228 0.7615 0.2527
S ×4 at 0.2500 0.9860 0.4649
Volume 132.5 Å³ per formula unit, formation energy -656 kJ/mol

USiO4
Space group I4_1/amd (No. 141), 24 atoms in the conventional cell, origin choice 2
Cell: a = 6.985 Å, c = 6.240 Å
U ×4 at 0.5000 0.2500 0.6250
Si ×4 at 0.0000 0.7500 0.6250
O ×16 at 0.5000 0.4287 0.2933
Volume 76.1 Å³ per formula unit, formation energy -2009 kJ/mol

ErOs2Si2
Space group I4/mmm (No. 139), 10 atoms in the conventional cell
Cell: a = 4.132 Å, c = 9.557 Å
Er ×2 at 0.5000 0.5000 0.5000
Si ×4 at 0.5000 0.5000 0.1269
Os ×4 at 0.0000 0.5000 0.2500
Volume 81.6 Å³ per formula unit, formation energy -333 kJ/mol

ZnGe7N10
Space group Pc (No. 7), 36 atoms in the conventional cell
Cell: a = 6.914 Å, b = 7.281 Å, c = 10.157 Å, β = 102.98 °
Zn ×2 at 0.8941 0.4148 0.6347
Ge ×2 at 0.5559 0.4815 0.8289
Ge ×2 at 0.3481 0.5166 0.0298
Ge ×2 at 0.1155 0.8973 0.0738
Ge ×2 at 0.6612 0.8670 0.9924
Ge ×2 at 0.8503 0.1197 0.8101
Ge ×2 at 0.3031 0.1308 0.8824
Ge ×2 at 0.4886 0.8684 0.6879
N ×2 at 0.7662 0.3586 0.7960
N ×2 at 0.5860 0.6243 0.9884
N ×2 at 0.3344 0.3758 0.8755
N ×2 at 0.1332 0.6477 0.0491
N ×2 at 0.2940 0.0162 0.7230
N ×2 at 0.4506 0.6234 0.6805
N ×2 at 0.8815 0.8903 0.1305
N ×2 at 0.0783 0.0774 0.9403
N ×2 at 0.7052 0.9143 0.8248
N ×2 at 0.4961 0.0436 0.0211
Volume 249.1 Å³ per formula unit, formation energy 6 kJ/mol